Crystal structures of La3NbO7 (calculated, from a machine-learned potential, ±7 kJ/mol)

A) Cmcm, 162.3 Å³ per formula unit, energy above the lowest 2.2 kJ/mol; a = 11.143 Å, b = 7.517 Å, c = 7.749 Å
   La (0.725, 0.802, 0.250): 7 O at 2.33–2.69 Å
   La (0.500, 0.500, 0.500): 8 O at 2.43–2.76 Å
   Nb (0.500, 0.000, 0.000): 6 O at 1.98–2.00 Å
   O (0.500, 0.932, 0.250): 2 Nb at 2.00 Å, 2 La at 2.69 Å
   O (0.870, 0.026, 0.250): 4 La at 2.33–2.43 Å
   O (0.624, 0.185, 0.035): 1 Nb at 1.98 Å, 3 La at 2.48–2.76 Å
B) Pnma, 164.0 Å³ per formula unit, energy above the lowest 0.0 kJ/mol; a = 7.722 Å, b = 11.123 Å, c = 7.639 Å
   La (0.251, 0.975, 0.051): 8 O at 2.34–3.36 Å
   La (0.992, 0.250, 0.280): 8 O at 2.43–3.19 Å
   Nb (0.494, 0.250, 0.748): 6 O at 1.93–2.08 Å
   O (0.747, 0.119, 0.225): 4 La at 2.34–2.45 Å
   O (0.966, 0.129, 0.554): 1 Nb at 2.04 Å, 3 La at 2.47–2.51 Å
   O (0.541, 0.119, 0.588): 1 Nb at 1.93 Å, 4 La at 2.50–3.36 Å
   O (0.747, 0.750, 0.322): 2 Nb at 1.93–2.08 Å, 2 La at 2.69 Å

Relaxed crystal structure (±0.03 eV per atom)

### CuLa2Nb4Cl2O14
Space group P4/mmm (No. 123), 23 atoms in the conventional cell
Cell: a = 5.454 Å, c = 11.604 Å
La ×2 at 0.0000 0.5000 0.0000; neighbours 12 O at 2.65–2.73 Å
Nb ×2 at 0.5000 0.5000 0.8086; neighbours 6 O at 1.79–2.22 Å
Nb ×2 at 0.0000 0.0000 0.7996; neighbours 6 O at 1.73–2.33 Å
Cu ×1 at 0.5000 0.5000 0.5000; neighbours 2 O at 1.79 Å, 4 Cl at 2.73 Å
Cl ×2 at 0.5000 0.0000 0.5000; neighbours 2 Cu at 2.73 Å
O ×8 at 0.2503 0.2503 0.1561; neighbours 2 Nb at 1.97–2.00 Å, 2 La at 2.65 Å
O ×2 at 0.5000 0.5000 0.6546; neighbours 1 Nb at 1.79 Å, 1 Cu at 1.79 Å
O ×2 at 0.0000 0.0000 0.6502; neighbours 1 Nb at 1.73 Å
O ×1 at 0.5000 0.5000 0.0000; neighbours 2 Nb at 2.22 Å, 4 La at 2.73 Å
O ×1 at 0.0000 0.0000 0.0000; neighbours 2 Nb at 2.33 Å, 4 La at 2.73 Å
Volume 345.2 Å³ per formula unit, formation energy -58.20 eV per formula unit

Crystal structures of BaMg5La7Nb3O24 (±7 meV/atom)

A) P1, 501.4 Å³ per formula unit, energy above the lowest 0 meV/atom; a = 5.617 Å, b = 9.702 Å, c = 9.757 Å, α = 99.5 °, β = 90.4 °, γ = 106.8 °
   Ba: 12 O at 2.53–3.27 Å
   La: 11 to 12 O at 2.32–3.38 Å
   Mg: 6 O at 1.99–2.13 Å
   Nb: 6 O at 1.92–2.01 Å
   O: 0 to 1 Nb at 1.92–2.01 Å, 1 to 2 Mg at 1.99–2.13 Å, 2 to 4 La at 2.32–3.38 Å, 0 to 2 Ba at 2.53–3.27 Å

B) Cm, 500.7 Å³ per formula unit, energy above the lowest 6 meV/atom; a = 18.704 Å, b = 5.589 Å, c = 9.738 Å, β = 100.3 °
   Ba: 12 O at 2.52–3.36 Å
   La: 11 to 12 O at 2.27–3.32 Å
   Mg: 6 O at 2.00–2.13 Å
   Nb: 6 O at 1.93–2.01 Å
   O: 0 to 1 Nb at 1.93–2.01 Å, 1 to 2 Mg at 2.00–2.13 Å, 2 to 4 La at 2.27–3.32 Å, 0 to 2 Ba at 2.52–3.36 Å

Relaxed crystal structures (±3 kJ/mol per atom)

Na6La2Nb2Si5SO24
Space group P1 (No. 1), 120 atoms in the conventional cell
Cell: a = 8.931 Å, b = 9.065 Å, c = 23.086 Å, α = 91.29 °, β = 90.08 °, γ = 119.24 °
Na: neighbours 5 to 8 O at 2.20–3.02 Å
La: neighbours 6 to 8 O at 2.27–2.86 Å
Nb: neighbours 6 O at 1.86–2.31 Å
Si: neighbours 4 O at 1.58–1.70 Å
S: neighbours 4 O at 1.45–1.49 Å
O: neighbours 0 to 1 Si at 1.58–1.70 Å, 0 to 2 La at 2.27–2.86 Å, 0 to 4 Na at 2.20–3.02 Å, 0 to 1 Nb at 1.86–2.31 Å, 0 to 1 S at 1.45–1.49 Å
Volume 543.4 Å³ per formula unit, formation energy -10848 kJ/mol

Na2La6Nb2Si3S9O48
Space group P1 (No. 1), 210 atoms in the conventional cell
Cell: a = 8.838 Å, b = 15.499 Å, c = 23.371 Å, α = 90.56 °, β = 90.36 °, γ = 90.82 °
Na: neighbours 5 to 7 O at 2.18–2.90 Å
La: neighbours 7 to 9 O at 2.13–3.20 Å, 0 to 1 Si at 2.98 Å
Nb: neighbours 6 O at 1.79–2.19 Å
Si: neighbours 4 O at 1.57–1.74 Å, 0 to 1 La at 2.98 Å
S: neighbours 4 O at 1.44–1.53 Å
O: neighbours 0 to 1 S at 1.44–1.53 Å, 0 to 2 La at 2.13–3.20 Å, 0 to 1 Nb at 1.79–2.19 Å, 0 to 1 Si at 1.57–1.74 Å, 0 to 1 Na at 2.18–2.90 Å
Volume 1067.0 Å³ per formula unit, formation energy -16737 kJ/mol

Na10La7NbSi6S6O48
Space group P1 (No. 1), 234 atoms in the conventional cell
Cell: a = 9.298 Å, b = 15.554 Å, c = 23.315 Å, α = 90.15 °, β = 90.24 °, γ = 90.25 °
Na: neighbours 4 to 8 O at 2.17–3.03 Å
La: neighbours 6 to 10 O at 2.20–3.36 Å
Nb: neighbours 6 O at 1.82–2.27 Å
Si: neighbours 4 O at 1.59–1.73 Å
S: neighbours 4 O at 1.45–1.50 Å
O: neighbours 0 to 1 Si at 1.59–1.73 Å, 0 to 3 Na at 2.17–3.03 Å, 0 to 2 La at 2.20–3.36 Å, 0 to 1 S at 1.45–1.50 Å, 0 to 1 Nb at 1.82–2.27 Å
Volume 1123.9 Å³ per formula unit, formation energy -20325 kJ/mol